## Crystal structure (computed, ±3 kJ/mol per atom)

### SmSb2Te4
Space group P1 (No. 1), 14 atoms in the conventional cell
Cell: a = 7.879 Å, b = 8.018 Å, c = 8.664 Å, α = 113.15 °, β = 106.98 °, γ = 101.56 °
Sm ×1 at 0.5198 0.1974 0.6923; neighbours 7 Te at 3.16–3.39 Å, 2 Sb at 3.31–4.02 Å
Sm ×1 at 0.0183 0.4898 0.5341; neighbours 8 Te at 3.14–3.49 Å, 3 Sb at 3.49–4.19 Å
Sb ×1 at 0.5522 0.8459 0.9187; neighbours 4 Te at 2.80–3.12 Å, 2 Sm at 4.02–4.06 Å
Sb ×1 at 0.8757 0.0912 0.5997; neighbours 2 Te at 2.83 Å, 2 Sm at 3.31–3.49 Å
Sb ×1 at 0.2758 0.2962 0.1616; neighbours 3 Te at 2.84–2.91 Å
Sb ×1 at 0.0474 0.7022 0.1672; neighbours 4 Te at 2.84–3.06 Å, 1 Sm at 4.19 Å
Te ×1 at 0.2377 0.9902 0.8286; neighbours 2 Sb at 2.84–2.97 Å, 2 Sm at 3.27–3.49 Å
Te ×1 at 0.1553 0.1429 0.3726; neighbours 2 Sb at 2.84–3.06 Å, 2 Sm at 3.14–3.16 Å
Te ×1 at 0.7868 0.7011 0.3393; neighbours 2 Sb at 2.83–2.87 Å, 1 Sm at 3.28 Å
Te ×1 at 0.6145 0.1549 0.3460; neighbours 1 Sb at 2.83 Å, 2 Sm at 3.18–3.21 Å
Te ×1 at 0.3180 0.5063 0.8805; neighbours 1 Sb at 2.80 Å, 2 Sm at 3.17–3.35 Å
Te ×1 at 0.4033 0.7281 0.5276; neighbours 1 Sb at 2.91 Å, 2 Sm at 3.27 Å
Te ×1 at 0.8056 0.6085 0.8066; neighbours 2 Sb at 2.84–3.12 Å, 2 Sm at 3.17–3.24 Å
Te ×1 at 0.8896 0.2956 0.0751; neighbours 2 Sb at 2.91 Å, 2 Sm at 3.38 Å
Volume 224.7 Å³ per formula unit, formation energy -370 kJ/mol

## Crystal structures (±0.05 eV per atom)

NaSrLaWO6
Space group Pnnn (No. 48), 40 atoms in the conventional cell, origin choice 2
Cell: a = 8.209 Å, b = 8.320 Å, c = 8.342 Å
Na ×2 at 0.7500 0.7500 0.7500; neighbours 4 O at 2.47 Å
Na ×2 at 0.2500 0.7500 0.2500; neighbours 4 O at 2.34 Å
Sr ×2 at 0.7500 0.2500 0.2500; neighbours 12 O at 2.66–3.22 Å
Sr ×2 at 0.2500 0.2500 0.7500; neighbours 8 O at 2.57–2.73 Å
La ×4 at 0.0000 0.0000 0.0000; neighbours 6 O at 2.34–2.40 Å
W ×4 at 0.5000 0.5000 0.5000; neighbours 6 O at 1.91–1.94 Å
O ×8 at 0.5635 0.7217 0.5201; neighbours 1 W at 1.92 Å, 1 La at 2.38 Å, 1 Na at 2.47 Å, 2 Sr at 2.73–3.22 Å
O ×8 at 0.7188 0.4336 0.5400; neighbours 1 W at 1.91 Å, 1 Na at 2.34 Å, 1 La at 2.40 Å, 1 Sr at 2.87 Å
O ×8 at 0.4413 0.4935 0.7251; neighbours 1 W at 1.94 Å, 1 La at 2.34 Å, 2 Sr at 2.57–2.66 Å
Volume 142.4 Å³ per formula unit, formation energy -28.46 eV per formula unit

HfTl
Space group P-6m2 (No. 187), 2 atoms in the conventional cell
Cell: a = 3.198 Å, c = 5.063 Å
Hf ×1 at 0.0000 0.0000 0.0000; neighbours 6 Tl at 3.13 Å, 6 Hf at 3.20 Å
Tl ×1 at 0.6667 0.3333 0.5000; neighbours 6 Hf at 3.13 Å, 6 Tl at 3.20 Å
Volume 44.9 Å³ per formula unit, formation energy -0.12 eV per formula unit
Same arrangement of atoms: PmTm, SrYb, MnZn, OsIr

HfCoGa4
Space group P4/mmm (No. 123), 6 atoms in the conventional cell
Cell: a = 4.066 Å, c = 6.374 Å
Hf ×1 at 0.0000 0.0000 0.0000; neighbours 8 Ga at 2.76 Å, 2 Co at 3.19 Å, 4 Hf at 4.07 Å
Ga ×4 at 0.5000 0.0000 0.7063; neighbours 2 Co at 2.42 Å, 5 Ga at 2.63–2.88 Å, 2 Hf at 2.76 Å
Co ×1 at 0.0000 0.0000 0.5000; neighbours 8 Ga at 2.42 Å, 2 Hf at 3.19 Å
Volume 105.4 Å³ per formula unit, formation energy -1.66 eV per formula unit